# Relaxed crystal structures (calculated, ±0.05 eV per atom)

### Na2SnNbSi2PO12
Space group Cc (No. 9), 76 atoms in the conventional cell
Cell: a = 15.262 Å, b = 8.834 Å, c = 8.949 Å, β = 124.99 °
Na ×4; neighbours 8 O at 2.35–3.04 Å
Na ×4; neighbours 6 O at 2.37–2.59 Å
Nb ×4; neighbours 6 O at 1.90–2.10 Å
Si ×4; neighbours 4 O at 1.60–1.65 Å
Si ×4; neighbours 4 O at 1.58–1.64 Å
Sn ×4; neighbours 6 O at 1.93–2.07 Å
P ×4; neighbours 4 O at 1.51–1.55 Å
O ×4; neighbours 1 P at 1.51 Å, 1 Sn at 2.04 Å
O ×4; neighbours 1 Si at 1.61 Å, 1 Sn at 2.00 Å, 2 Na at 2.53–2.79 Å
O ×4; neighbours 1 Si at 1.58 Å, 1 Sn at 1.93 Å
O ×4; neighbours 1 Si at 1.64 Å, 1 Nb at 1.94 Å, 1 Na at 2.43 Å
O ×4; neighbours 1 Si at 1.65 Å, 1 Nb at 1.90 Å
O ×4; neighbours 1 P at 1.55 Å, 1 Nb at 1.97 Å, 1 Na at 3.04 Å
O ×4; neighbours 1 Si at 1.61 Å, 1 Sn at 2.02 Å, 2 Na at 2.37–2.39 Å
O ×4; neighbours 1 Si at 1.60 Å, 1 Sn at 2.02 Å, 2 Na at 2.35–2.59 Å
O ×4; neighbours 1 P at 1.51 Å, 1 Sn at 2.07 Å, 1 Na at 2.37 Å
O ×4; neighbours 1 P at 1.54 Å, 1 Nb at 2.10 Å, 2 Na at 2.41–2.51 Å
O ×4; neighbours 1 Si at 1.62 Å, 1 Nb at 1.95 Å, 1 Na at 2.40 Å
O ×4; neighbours 1 Si at 1.64 Å, 1 Nb at 1.97 Å, 2 Na at 2.47–2.55 Å
Volume 247.1 Å³ per formula unit, formation energy -50.69 eV per formula unit

---

### YPt3B
Space group Pm-3m (No. 221), 5 atoms in the conventional cell
Cell: a = 4.281 Å
Y ×1; neighbours 12 Pt at 3.03 Å, 6 Y at 4.28 Å
B ×1; neighbours 6 Pt at 2.14 Å
Pt ×3; neighbours 2 B at 2.14 Å, 8 Pt at 3.03 Å, 4 Y at 3.03 Å
Volume 78.5 Å³ per formula unit, formation energy -3.42 eV per formula unit
Same arrangement of atoms: DyRu3C, SmRh3C, ThRh3B

---

### H5N3O3
Space group P2_1/c (No. 14), 44 atoms in the conventional cell
Cell: a = 7.886 Å, b = 5.610 Å, c = 11.206 Å, β = 134.14 °
H ×4; neighbours 1 N at 1.03 Å
H ×4; neighbours 1 N at 1.02 Å
H ×4; neighbours 1 N at 1.04 Å
H ×4; neighbours 1 N at 1.03 Å
H ×4; neighbours 1 N at 1.02 Å
N ×4; neighbours 2 H at 1.02 Å, 1 N at 1.43 Å
N ×4; neighbours 3 O at 1.25 Å
N ×4; neighbours 3 H at 1.03 Å, 1 N at 1.43 Å
O ×4; neighbours 1 N at 1.25 Å
O ×4; neighbours 1 N at 1.25 Å
O ×4; neighbours 1 N at 1.25 Å
Volume 89.0 Å³ per formula unit, formation energy -3.62 eV per formula unit